# Relaxed crystal structures (calculated, from a machine-learned potential, ±0.7 kcal/mol per atom)

### LiV2F7
Space group C2/c (No. 15), 40 atoms in the conventional cell
Cell: a = 12.901 Å, b = 7.252 Å, c = 5.117 Å, β = 107.26 °
Li ×4 at 0.0000 0.5141 0.7500; neighbours 4 F at 1.85–1.92 Å
V ×8 at 0.3362 0.3224 0.2611; neighbours 6 F at 1.88–1.98 Å
F ×8 at 0.4524 0.1723 0.4562; neighbours 2 Li at 1.85–1.92 Å, 1 V at 1.88 Å
F ×8 at 0.3861 0.5316 0.5133; neighbours 2 V at 1.90–1.97 Å
F ×8 at 0.3077 0.1179 0.9918; neighbours 2 V at 1.97 Å
F ×4 at 0.2500 0.2500 0.5000; neighbours 2 V at 1.95 Å
Volume 114.3 Å³ per formula unit, formation energy -716 kcal/mol

### LiVF5
Space group Pnma (No. 62), 28 atoms in the conventional cell
Cell: a = 7.637 Å, b = 6.948 Å, c = 6.660 Å
Li ×4 at 0.4891 0.2500 0.2489; neighbours 4 F at 1.83–1.90 Å
V ×4 at 0.1273 0.2500 0.7494; neighbours 6 F at 1.76–1.93 Å
F ×8 at 0.3819 0.4962 0.2491; neighbours 1 V at 1.76 Å, 1 Li at 1.90 Å
F ×4 at 0.3744 0.2500 0.7545; neighbours 2 V at 1.89–1.93 Å
F ×4 at 0.1305 0.2500 0.4737; neighbours 1 Li at 1.83 Å, 1 V at 1.84 Å
F ×4 at 0.1248 0.2500 0.0248; neighbours 1 Li at 1.83 Å, 1 V at 1.83 Å
Volume 88.3 Å³ per formula unit, formation energy -483 kcal/mol

### LiV2F6
Space group P4_2nm (No. 102), 18 atoms in the conventional cell
Cell: a = 4.667 Å, c = 9.216 Å
Li ×2 at 0.5000 0.5000 0.5016; neighbours 6 F at 2.00–2.06 Å
V ×2 at 0.0000 0.0000 0.6674; neighbours 6 F at 2.04–2.07 Å
V ×2 at 0.5000 0.5000 0.8333; neighbours 6 F at 1.93–1.95 Å
F ×4 at 0.6909 0.6909 0.6722; neighbours 2 V at 1.95–2.04 Å, 1 Li at 2.02 Å
F ×4 at 0.3033 0.3033 0.9918; neighbours 2 V at 1.95–2.07 Å, 1 Li at 2.00 Å
F ×4 at 0.2919 0.2919 0.3348; neighbours 2 V at 1.93–2.07 Å, 1 Li at 2.06 Å
Volume 100.4 Å³ per formula unit, formation energy -648 kcal/mol
Same arrangement of atoms: LiFe2F6

### LiVF5
Space group I4_1/a (No. 88), 112 atoms in the conventional cell, origin choice 2
Cell: a = 13.719 Å, c = 6.612 Å
Li ×16 at 0.9184 0.6368 0.7281; neighbours 5 F at 1.90–2.15 Å
V ×16 at 0.8034 0.8413 0.5197; neighbours 6 F at 1.76–1.94 Å
F ×16 at 0.7134 0.8815 0.6934; neighbours 1 V at 1.77 Å, 1 Li at 1.90 Å
F ×16 at 0.7193 0.8931 0.3103; neighbours 2 V at 1.92 Å
F ×16 at 0.9777 0.5102 0.7427; neighbours 1 V at 1.79 Å, 1 Li at 1.92 Å
F ×16 at 0.1148 0.6756 0.3176; neighbours 1 V at 1.76 Å, 1 Li at 1.96 Å
F ×16 at 0.9591 0.6411 0.0415; neighbours 1 V at 1.87 Å, 2 Li at 2.15 Å
Volume 77.8 Å³ per formula unit, formation energy -483 kcal/mol